Mixtures of solids and their lowest-energy products at 0 K (calculated)

As2Se3 + 2 Rh = Se + 2 RhAsSe   -330 ± 30 kJ/mol
3 PdF2 + 2 Nd = 3 Pd + 2 NdF3   -2317 ± 20 kJ/mol
Tm2Te3 + Al: no products of lower energy found
IrS2 + MnS: no products of lower energy found
ReSe2 + Np2Se5: no products of lower energy found
3 PdBr2 + 2 Ce = 3 Pd + 2 CeBr3   -1394 ± 20 kJ/mol
YBr3 + AuBr3: no products of lower energy found
AcCl3 + PaCl5: no products of lower energy found

LuN + Sr: no products of lower energy found

10 GeS + 6 Tb2S3 = 5 Ge + Tb12Ge5S28
Formation energies (kcal/mol): GeS -14.1; Tb2S3 -276.3; Ge 0.0; Tb12Ge5S28 -1815.9.
ΔE = 5×(0.0) + 1×(-1815.9) − 10×(-14.1) − 6×(-276.3) ≈ -17 ± 30 kcal/mol

Nd2Te3 + 2 Sm = Nd + NdTe + 2 SmTe
Formation energies (kcal/mol): Nd2Te3 -198.7; Sm 0.0; Nd 0.0; NdTe -78.0; SmTe -87.3.
ΔE = 1×(0.0) + 1×(-78.0) + 2×(-87.3) − 1×(-198.7) − 2×(0.0) ≈ -54 ± 6 kcal/mol

SnF4 + FeF3: no products of lower energy found

WBr6 + LaBr3: no products of lower energy found

CeF3 + Pu: no products of lower energy found

4 AuCl3 + 3 Mo = 4 Au + 3 MoCl4
Formation energies (kcal/mol): AuCl3 -28.9; Mo 0.0; Au 0.0; MoCl4 -110.6.
ΔE = 4×(0.0) + 3×(-110.6) − 4×(-28.9) − 3×(0.0) ≈ -216 ± 9 kcal/mol

PtS + 2 Rb = Pt + Rb2S
Formation energies (kcal/mol): PtS -19; Rb 0; Pt 0; Rb2S -84.
ΔE = 1×(0) + 1×(-84) − 1×(-19) − 2×(0) = -65 ± 3 kcal/mol

BeCl2 + Pd: no products of lower energy found
PaBr5 + EuBr2: no products of lower energy found
GeCl4 + 2 Mn ⟶ Ge + 2 MnCl2   −441 ± 13 kJ/mol